Relaxed crystal structures (computed, ±0.05 eV per atom)

### BaMg149
Space group P-6m2 (No. 187), 150 atoms in the conventional cell
Cell: a = 15.948 Å, c = 15.604 Å
Ba ×1 at 0.3333 0.6667 0.0000
Mg ×3 at 0.9336 0.8671 0.0000
Mg ×3 at 0.1322 0.8678 0.0000
Mg ×6 at 0.5424 0.8796 0.0000
Mg ×6 at 0.3340 0.0696 0.0000
Mg ×3 at 0.5359 0.0717 0.0000
Mg ×3 at 0.7328 0.2672 0.0000
Mg ×6 at 0.2024 0.7976 0.1642
Mg ×2 at 0.0000 0.0000 0.1664
Mg ×12 at 0.0005 0.7994 0.1665
Mg ×6 at 0.6007 0.2013 0.1678
Mg ×6 at 0.4002 0.2001 0.1679
Mg ×12 at 0.6027 0.0039 0.1683
Mg ×6 at 0.4042 0.8084 0.1753
Mg ×6 at 0.1334 0.8666 0.3327
Mg ×6 at 0.9335 0.8670 0.3329
Mg ×6 at 0.7334 0.2666 0.3339
Mg ×12 at 0.9329 0.6670 0.3342
Mg ×6 at 0.5334 0.0668 0.3341
Mg ×2 at 0.3333 0.6667 0.3340
Mg ×12 at 0.1321 0.6673 0.3354
Mg ×3 at 0.4001 0.8001 0.5000
Mg ×3 at 0.6009 0.8004 0.5000
Mg ×6 at 0.0001 0.8007 0.5000
Mg ×1 at 0.0000 0.0000 0.5000
Mg ×6 at 0.4003 0.0007 0.5000
Mg ×3 at 0.8001 0.1999 0.5000
Mg ×3 at 0.6002 0.2003 0.5000
Volume 3436.9 Å³ per formula unit, formation energy 0.89 eV per formula unit

### Pt2CuIn
Space group P4/mmm (No. 123), 4 atoms in the conventional cell
Cell: a = 4.007 Å, c = 3.741 Å
In ×1 at 0.0000 0.0000 0.0000
Cu ×1 at 0.5000 0.5000 0.0000
Pt ×2 at 0.0000 0.5000 0.5000
Volume 60.1 Å³ per formula unit, formation energy −1.74 eV per formula unit

### ZrTiNb
Space group Fmm2 (No. 42), 12 atoms in the conventional cell
Cell: a = 3.401 Å, b = 4.780 Å, c = 14.190 Å
Zr ×4 at 0.5000 0.0000 0.8358
Ti ×4 at 0.0000 0.0000 0.6582
Nb ×4 at 0.5000 0.0000 0.5066
Volume 57.7 Å³ per formula unit, formation energy 0.38 eV per formula unit

### Cs2InGaCl6
Space group Fm-3m (No. 225), 40 atoms in the conventional cell
Cell: a = 10.673 Å
Cs ×8 at 0.7500 0.2500 0.7500
In ×4 at 0.0000 0.0000 0.0000
Ga ×4 at 0.5000 0.0000 0.0000
Cl ×24 at 0.2657 0.0000 0.5000
Volume 303.9 Å³ per formula unit, formation energy −17.13 eV per formula unit

### Li3Fe3V2O10
Space group P-1 (No. 2), 18 atoms in the conventional cell
Cell: a = 5.043 Å, b = 5.074 Å, c = 7.678 Å, α = 73.86 °, β = 73.60 °, γ = 77.11 °
Li ×2 at 0.5211 0.8073 0.3879
Li ×1 at 0.0000 0.5000 0.5000
V ×2 at 0.0247 0.8780 0.6862
Fe ×1 at 0.5000 0.0000 0.0000
Fe ×2 at 0.9528 0.3100 0.9052
O ×2 at 0.2311 0.9551 0.8573
O ×2 at 0.7873 0.8883 0.5206
O ×2 at 0.7839 0.6781 0.9396
O ×2 at 0.2553 0.8010 0.2315
O ×2 at 0.1961 0.5436 0.6716
Volume 178.8 Å³ per formula unit, formation energy −38.03 eV per formula unit

### Mg6NbC
Space group Cm (No. 8), 16 atoms in the conventional cell
Cell: a = 9.602 Å, b = 7.845 Å, c = 4.402 Å, β = 90.30 °
Mg ×4 at 0.0970 0.6944 0.0002
Mg ×2 at 0.7980 0.5000 0.0016
Mg ×4 at 0.8464 0.7322 0.5029
Mg ×2 at 0.5851 0.5000 0.5016
Nb ×2 at 0.3725 0.5000 0.0062
C ×2 at 0.3574 0.5000 0.4843
Volume 165.8 Å³ per formula unit, formation energy 2.32 eV per formula unit